## Na3Ga polymorphs (computed, machine-learned potential, ±0.6 kcal/mol)

A) Pm-3m, 110.7 Å³ per formula unit, energy above the lowest 0.9 kcal/mol
   Na: 8 Na at 3.40 Å, 4 Ga at 3.40 Å
   Ga: 12 Na at 3.40 Å

B) P6_3/mmc, 110.3 Å³ per formula unit, energy above the lowest 0.0 kcal/mol
   Na: 8 Na at 3.21–3.58 Å, 4 Ga at 3.33–3.39 Å
   Ga: 12 Na at 3.33–3.39 Å

C) Fm-3m, 108.5 Å³ per formula unit, energy above the lowest 0.1 kcal/mol
   Na: 4 Ga at 3.28 Å, 10 Na at 3.28–3.79 Å
   Na: 8 Na at 3.28 Å
   Ga: 8 Na at 3.28 Å

## Isostructural Na2GaLP3O12, L = Ti, Zr and Hf, Cc (No. 9) (±0.03 eV per atom)

compound: Na2GaTiP3O12, Na2GaZrP3O12, Na2GaHfP3O12
a (Å): 14.840, 15.155, 15.119
b (Å): 8.511, 8.667, 8.653
c (Å): 8.657, 8.838, 8.828
β (°): 124.2, 124.2, 124.2
volume per formula unit (Å³): 225.9, 239.9, 238.7
L–O distance (Å): 1.84, 1.98, 1.98
formation energy from the elements (eV per formula unit): -50.51, -52.18, -52.53

## Na3GaS3 polymorphs (±1.1 kcal/mol)

A) P2_1/c, 155.0 Å³ per formula unit, energy above the lowest 0.3 kcal/mol; a = 7.142 Å, b = 6.883 Å, c = 14.429 Å, β = 119.0 °
   Na: 6 S at 2.74–3.51 Å
   Ga: 4 S at 2.23–2.34 Å
   S: 1 to 2 Ga at 2.23–2.34 Å, 6 Na at 2.74–3.51 Å

B) P2_1/c, 153.6 Å³ per formula unit, energy above the lowest 0.0 kcal/mol; a = 13.562 Å, b = 12.040 Å, c = 7.607 Å, β = 98.5 °
   Na: 4 to 6 S at 2.73–3.52 Å
   Ga: 4 S at 2.22–2.35 Å
   S: 1 to 2 Ga at 2.22–2.35 Å, 4 to 6 Na at 2.73–3.52 Å

## Isostructural NaGaRP2SO12, R = Ti, Zr and Hf, Cc (No. 9) (±3 kJ/mol per atom)

compound: NaGaTiP2SO12, NaGaZrP2SO12, NaGaHfP2SO12
a (Å): 14.635, 14.915, 14.883
b (Å): 8.431, 8.615, 8.599
c (Å): 8.710, 9.001, 8.988
β (°): 124.4, 125.0, 125.0
volume per formula unit (Å³): 221.8, 236.8, 235.5
R–O distance (Å): 1.86, 2.01, 2.00
energy of formation (kJ/mol): -4220, -4390, -4422

## CaCu3Ga2Nb2O12 polymorphs (±3 kcal/mol)

1) C2/m, 206.6 Å³ per formula unit, energy above the lowest 12.2 kcal/mol; a = 10.509 Å, b = 7.445 Å, c = 7.439 Å, β = 134.8 °
   Ca: 12 O at 2.61–2.63 Å
   Nb: 6 O at 1.96–1.98 Å
   Ga: 6 O at 1.98–2.01 Å
   Cu: 4 O at 1.96 Å
   O: 1 Cu at 1.96 Å, 0 to 2 Ga at 1.98–2.01 Å, 1 Ca at 2.61–2.63 Å, 0 to 2 Nb at 1.96–1.98 Å

2) Pn-3, 205.4 Å³ per formula unit, energy above the lowest 0.0 kcal/mol; a = 7.434 Å
   Ca: 12 O at 2.62 Å
   Nb: 6 O at 1.98 Å
   Ga: 6 O at 1.97 Å
   Cu: 4 O at 1.97 Å
   O: 1 Cu at 1.97 Å, 1 Ga at 1.97 Å, 1 Nb at 1.98 Å, 1 Ca at 2.62 Å

## Mg6NbGa polymorphs (±5 kJ/mol)

A) Amm2, 160.0 Å³ per formula unit, energy above the lowest 2.6 kJ/mol
   Mg: 8 Mg at 2.95–3.08 Å, 2 Ga at 3.07–3.15 Å, 2 Nb at 3.09–3.14 Å
   Mg: 8 Mg at 2.86–3.19 Å, 2 Nb at 3.03 Å, 2 Ga at 3.05 Å
   Mg: 10 Mg at 2.96–3.19 Å, 2 Nb at 2.97 Å
   Mg: 10 Mg at 2.96–3.17 Å, 2 Ga at 2.99 Å
   Nb: 2 Ga at 2.97 Å, 10 Mg at 2.97–3.14 Å
   Ga: 2 Nb at 2.97 Å, 10 Mg at 2.99–3.15 Å
B) Amm2, 161.4 Å³ per formula unit, energy above the lowest 0.0 kJ/mol
   Mg: 8 Mg at 3.01–3.14 Å, 2 Nb at 3.06–3.15 Å, 2 Ga at 3.07 Å
   Mg: 10 Mg at 3.00–3.13 Å, 2 Nb at 3.11 Å
   Mg: 1 Ga at 2.89 Å, 2 Nb at 3.00 Å, 8 Mg at 3.01–3.20 Å
   Mg: 10 Mg at 3.00–3.12 Å, 2 Ga at 3.12 Å
   Nb: 2 Ga at 2.85 Å, 10 Mg at 3.00–3.15 Å
   Ga: 2 Nb at 2.85 Å, 8 Mg at 2.89–3.12 Å